## Crystal structures (calculated, from a machine-learned potential, ±0.7 kcal/mol per atom)

Ca2Mo3O8
Space group Cm (No. 8), 26 atoms in the conventional cell
Cell: a = 11.434 Å, b = 5.800 Å, c = 5.028 Å, β = 105.97 °
Ca ×2 at 0.7188 0.0000 0.6535; neighbours 6 O at 2.20–2.61 Å
Ca ×2 at 0.7730 0.5000 0.3218; neighbours 6 O at 2.24–2.47 Å
Mo ×2 at 0.5029 0.5000 0.5466; neighbours 6 O at 1.99–2.19 Å, 2 Mo at 2.56 Å
Mo ×4 at 0.5013 0.2682 0.9787; neighbours 6 O at 1.96–2.11 Å, 2 Mo at 2.56–2.69 Å
O ×2 at 0.9062 0.5000 0.0691; neighbours 2 Mo at 2.02 Å, 1 Ca at 2.24 Å
O ×2 at 0.6006 0.0000 0.9324; neighbours 2 Mo at 1.98 Å, 1 Ca at 2.20 Å
O ×2 at 0.8958 0.0000 0.1115; neighbours 3 Mo at 2.04–2.19 Å, 1 Ca at 2.61 Å
O ×2 at 0.6325 0.5000 0.9097; neighbours 3 Mo at 2.01–2.11 Å, 1 Ca at 2.25 Å
O ×4 at 0.5996 0.7238 0.3866; neighbours 2 Mo at 2.01–2.05 Å, 2 Ca at 2.28–2.47 Å
O ×4 at 0.8843 0.2302 0.6124; neighbours 2 Mo at 1.96–1.99 Å, 2 Ca at 2.28–2.37 Å
Volume 160.3 Å³ per formula unit, formation energy -746 kcal/mol

---

CaMo2O4
Space group P-1 (No. 2), 14 atoms in the conventional cell
Cell: a = 5.707 Å, b = 5.760 Å, c = 6.024 Å, α = 91.44 °, β = 104.56 °, γ = 119.21 °
Ca ×2 at 0.8173 0.6537 0.4891; neighbours 6 O at 2.29–2.45 Å
Mo ×2 at 0.0489 0.7963 0.0141; neighbours 6 O at 2.06–2.17 Å, 3 Mo at 2.58–2.66 Å
Mo ×2 at 0.5051 0.2182 0.9962; neighbours 6 O at 2.03–2.16 Å, 3 Mo at 2.49–2.60 Å
O ×2 at 0.9242 0.4688 0.2123; neighbours 3 Mo at 2.11–2.17 Å, 2 Ca at 2.31–2.38 Å
O ×2 at 0.9078 0.9550 0.2361; neighbours 3 Mo at 2.08–2.12 Å, 2 Ca at 2.29–2.31 Å
O ×2 at 0.4460 0.9908 0.2512; neighbours 3 Mo at 2.03–2.06 Å
O ×2 at 0.3901 0.4465 0.1899; neighbours 3 Mo at 2.16 Å, 2 Ca at 2.34–2.45 Å
Volume 82.3 Å³ per formula unit, formation energy -375 kcal/mol

---

## Crystal structures (±0.03 eV per atom)

CaMo2O7
Space group P2_1 (No. 4), 20 atoms in the conventional cell
Cell: a = 6.739 Å, b = 7.142 Å, c = 7.275 Å, β = 90.40 °
Ca ×2 at 0.8965 0.0808 0.1220; neighbours 8 O at 2.33–3.12 Å
Mo ×2 at 0.3540 0.1012 0.9161; neighbours 4 O at 1.72–1.88 Å
Mo ×2 at 0.2509 0.7197 0.3560; neighbours 4 O at 1.72–1.92 Å
O ×2 at 0.8408 0.4424 0.6936; neighbours 1 Mo at 1.74 Å, 1 Ca at 2.42 Å
O ×2 at 0.8274 0.7619 0.0117; neighbours 1 Mo at 1.76 Å, 2 Ca at 2.46 Å
O ×2 at 0.7958 0.1558 0.4193; neighbours 1 Mo at 1.73 Å, 1 Ca at 2.33 Å
O ×2 at 0.7683 0.3903 0.1052; neighbours 1 Mo at 1.72 Å, 2 Ca at 2.38–3.12 Å
O ×2 at 0.8714 0.0678 0.7888; neighbours 1 Mo at 1.72 Å, 1 Ca at 2.43 Å
O ×2 at 0.4736 0.1856 0.6989; neighbours 2 Mo at 1.88–1.92 Å
O ×2 at 0.5378 0.0695 0.0796; neighbours 1 Mo at 1.73 Å, 1 Ca at 2.44 Å
Volume 175.1 Å³ per formula unit, formation energy -22.88 eV per formula unit

CaMoO
Space group Imma (No. 74), 12 atoms in the conventional cell
Cell: a = 3.355 Å, b = 5.518 Å, c = 10.249 Å
Ca ×4 at 0.0000 0.7500 0.5948; neighbours 4 O at 2.38 Å
Mo ×4 at 0.5000 0.2500 0.6669; neighbours 2 O at 2.20 Å, 2 Mo at 2.39 Å
O ×4 at 0.5000 0.0000 0.5000; neighbours 2 Mo at 2.20 Å, 4 Ca at 2.38 Å
Volume 47.4 Å³ per formula unit, formation energy -4.40 eV per formula unit

CaMo2O5
Space group P2/c (No. 13), 16 atoms in the conventional cell
Cell: a = 3.528 Å, b = 5.091 Å, c = 11.885 Å, β = 99.61 °
Ca ×2 at 0.0000 0.4338 0.7500; neighbours 8 O at 2.36–2.52 Å
Mo ×4 at 0.3915 0.9710 0.5919; neighbours 5 O at 1.78–2.13 Å, 1 Mo at 2.45 Å
O ×2 at 0.5000 0.8727 0.2500; neighbours 2 Mo at 2.02 Å, 2 Ca at 2.36 Å
O ×4 at 0.8779 0.1482 0.5744; neighbours 3 Mo at 1.98–2.13 Å, 1 Ca at 2.52 Å
O ×4 at 0.5793 0.6336 0.8690; neighbours 1 Mo at 1.78 Å, 2 Ca at 2.44–2.50 Å
Volume 105.3 Å³ per formula unit, formation energy -17.59 eV per formula unit

CaMo2O4
Space group Cmcm (No. 63), 28 atoms in the conventional cell
Cell: a = 3.292 Å, b = 9.460 Å, c = 10.163 Å
Ca ×4 at 0.5000 0.3736 0.2500; neighbours 9 O at 2.29–3.13 Å
Mo ×8 at 0.0000 0.3859 0.5587; neighbours 6 O at 2.06–2.18 Å, 1 Mo at 2.47 Å
O ×8 at 0.5000 0.2451 0.8916; neighbours 3 Mo at 2.10–2.18 Å, 2 Ca at 2.46 Å
O ×4 at 0.0000 0.4575 0.7500; neighbours 2 Mo at 2.06 Å, 3 Ca at 2.29–3.13 Å
O ×4 at 0.0000 0.0000 0.5000; neighbours 4 Mo at 2.06 Å, 2 Ca at 2.81 Å
Volume 79.1 Å³ per formula unit, formation energy -14.96 eV per formula unit

CaMo2O4
Space group Cm (No. 8), 28 atoms in the conventional cell
Cell: a = 10.305 Å, b = 6.821 Å, c = 5.746 Å, β = 120.65 °
Ca ×4 at 0.2527 0.2458 0.5033; neighbours 6 O at 2.27–2.33 Å
Mo ×2 at 0.0730 0.0000 0.9022; neighbours 4 O at 1.93–2.59 Å, 1 Mo at 2.28 Å
Mo ×2 at 0.4152 0.5000 0.0719; neighbours 4 O at 1.91–2.52 Å, 1 Mo at 2.28 Å
Mo ×2 at 0.0038 0.5000 0.0390; neighbours 6 O at 1.92–2.20 Å, 1 Mo at 2.52 Å
Mo ×2 at 0.4973 0.0000 0.4717; neighbours 6 O at 2.06–2.19 Å, 1 Mo at 2.52 Å
O ×2 at 0.2221 0.5000 0.2177; neighbours 2 Mo at 1.94–2.52 Å, 2 Ca at 2.30 Å
O ×4 at 0.9907 0.2620 0.2458; neighbours 3 Mo at 2.00–2.06 Å, 1 Ca at 2.33 Å
O ×2 at 0.2296 0.5000 0.7345; neighbours 2 Mo at 1.91–2.08 Å, 2 Ca at 2.27 Å
O ×4 at 0.0110 0.2817 0.7628; neighbours 3 Mo at 2.05–2.20 Å, 1 Ca at 2.30 Å
O ×2 at 0.2611 0.0000 0.2437; neighbours 2 Mo at 1.93–2.09 Å, 2 Ca at 2.27 Å
O ×2 at 0.2890 0.0000 0.7957; neighbours 2 Mo at 1.92–2.59 Å, 2 Ca at 2.27 Å
Volume 86.9 Å³ per formula unit, formation energy -13.63 eV per formula unit

CaMoO3
Space group Pnma (No. 62), 20 atoms in the conventional cell
Cell: a = 5.572 Å, b = 7.742 Å, c = 5.409 Å
Ca ×4 at 0.5504 0.7500 0.0112; neighbours 9 O at 2.35–3.12 Å
Mo ×4 at 0.5000 0.0000 0.5000; neighbours 6 O at 1.99 Å
O ×8 at 0.7936 0.5433 0.2971; neighbours 2 Mo at 2.00 Å, 3 Ca at 2.38–2.69 Å
O ×4 at 0.9772 0.7500 0.9167; neighbours 2 Mo at 1.99 Å, 3 Ca at 2.35–3.12 Å
Volume 58.3 Å³ per formula unit, formation energy -12.88 eV per formula unit